Relaxed crystal structures (calculated, from a machine-learned potential, ±0.03 eV/atom)

### HoMo2O6
Space group Pmn2_1 (No. 31), 18 atoms in the conventional cell
Cell: a = 7.610 Å, b = 5.480 Å, c = 5.252 Å
Ho ×2 at 0.0000 0.8153 0.9850; neighbours 10 O at 2.24–3.22 Å
Mo ×4 at 0.2483 0.2576 0.9984; neighbours 6 O at 1.93–1.98 Å
O ×2 at 0.5000 0.2711 0.9021; neighbours 2 Mo at 1.98 Å, 2 Ho at 2.24–3.10 Å
O ×4 at 0.1992 0.5548 0.8080; neighbours 2 Mo at 1.95–1.97 Å, 1 Ho at 2.28 Å
O ×4 at 0.2144 0.0355 0.7083; neighbours 2 Mo at 1.97 Å, 2 Ho at 2.50–2.60 Å
O ×2 at 0.5000 0.7663 0.5709; neighbours 2 Mo at 1.93 Å, 2 Ho at 2.34–3.22 Å
Volume 109.5 Å³ per formula unit, formation energy -2.454 eV/atom

### Ho2MoO6
Space group C2/c (No. 15), 72 atoms in the conventional cell
Cell: a = 16.250 Å, b = 10.961 Å, c = 5.316 Å, β = 108.28 °
Ho ×8 at 0.8311 0.6165 0.6201; neighbours 8 O at 2.16–2.62 Å
Ho ×4 at 0.0000 0.8645 0.7500; neighbours 8 O at 2.21–2.46 Å
Ho ×4 at 0.0000 0.3923 0.7500; neighbours 8 O at 2.21–2.76 Å
Mo ×8 at 0.6543 0.6417 0.9384; neighbours 5 O at 1.78–2.19 Å
O ×8 at 0.0917 0.5183 0.0784; neighbours 4 Ho at 2.16–2.35 Å
O ×8 at 0.0726 0.2650 0.0821; neighbours 1 Mo at 2.19 Å, 3 Ho at 2.21–2.27 Å
O ×8 at 0.1056 0.2202 0.6291; neighbours 1 Mo at 1.80 Å, 3 Ho at 2.39–2.76 Å
O ×8 at 0.7355 0.4492 0.3641; neighbours 1 Mo at 1.79 Å, 2 Ho at 2.43–2.51 Å
O ×8 at 0.5795 0.4676 0.4870; neighbours 1 Mo at 1.78 Å, 2 Ho at 2.37–2.46 Å
O ×8 at 0.7289 0.2950 0.7416; neighbours 1 Mo at 1.82 Å, 2 Ho at 2.38–2.40 Å
Volume 112.4 Å³ per formula unit, formation energy -3.184 eV/atom

### Ho2Mo6TeO46
Space group P-1 (No. 2), 55 atoms in the conventional cell
Cell: a = 7.536 Å, b = 8.619 Å, c = 12.859 Å, α = 79.45 °, β = 89.48 °, γ = 80.60 °
Ho ×2 at 0.9233 0.9652 0.6418; neighbours 10 O at 2.24–3.08 Å
Te ×1 at 0.5000 0.0000 0.5000; neighbours 6 O at 1.90–1.94 Å
Mo ×2 at 0.7791 0.7252 0.3943; neighbours 6 O at 1.67–2.66 Å
Mo ×2 at 0.6082 0.0964 0.2497; neighbours 6 O at 1.68–2.38 Å
Mo ×2 at 0.3263 0.4241 0.3453; neighbours 6 O at 1.69–2.46 Å
O ×2 at 0.7230 0.0258 0.4266; neighbours 1 O at 1.46 Å, 1 Te at 1.94 Å, 2 Mo at 2.38–2.66 Å, 2 Ho at 2.81–3.08 Å
O ×2 at 0.3924 0.0250 0.3633; neighbours 1 Te at 1.90 Å, 1 Mo at 2.26 Å, 1 Ho at 2.37 Å
O ×2 at 0.5769 0.7783 0.4963; neighbours 1 Te at 1.91 Å, 2 Mo at 2.05–2.46 Å
O ×2 at 0.6526 0.8600 0.2831; neighbours 2 Mo at 1.83–1.98 Å
O ×2 at 0.5167 0.2913 0.2875; neighbours 2 Mo at 1.86–1.92 Å
O ×2 at 0.8780 0.6051 0.5511; neighbours 1 O at 1.46 Å, 2 Mo at 2.04–2.17 Å
O ×2 at 0.7955 0.5462 0.3592; neighbours 1 Mo at 1.67 Å
O ×2 at 0.9878 0.7930 0.3762; neighbours 1 Mo at 1.76 Å, 1 Ho at 2.26 Å
O ×2 at 0.5163 0.1148 0.1286; neighbours 1 Mo at 1.68 Å
O ×2 at 0.8376 0.1092 0.2349; neighbours 1 Mo at 1.76 Å, 1 Ho at 2.34 Å
O ×2 at 0.4210 0.5546 0.4011; neighbours 1 Mo at 1.69 Å
O ×2 at 0.2180 0.5393 0.2369; neighbours 1 Mo at 1.69 Å
O ×2 at 0.8660 0.7342 0.8467; neighbours 1 O at 1.20 Å, 1 Ho at 3.07 Å
O ×2 at 0.8473 0.1089 0.4728; neighbours 1 O at 1.46 Å, 2 Ho at 2.32–2.35 Å
O ×2 at 0.8680 0.7269 0.6178; neighbours 1 O at 1.46 Å, 1 Mo at 2.11 Å, 1 Ho at 2.24 Å
O ×2 at 0.8290 0.0601 0.8121; neighbours 1 O at 1.29 Å, 1 Ho at 2.53 Å
O ×2 at 0.6834 0.1605 0.8170; neighbours 2 O at 1.24–1.29 Å
O ×2 at 0.0779 0.2452 0.8952; neighbours 1 O at 1.21 Å
O ×2 at 0.3495 0.8028 0.0954; neighbours 1 O at 1.24 Å
O ×2 at 0.6657 0.5603 0.0220; neighbours 1 O at 1.21 Å
O ×2 at 0.0181 0.3685 0.1085; neighbours 1 O at 1.20 Å
O ×2 at 0.8303 0.8723 0.0549; neighbours 1 O at 1.21 Å
O ×2 at 0.6389 0.5092 0.1136; neighbours 1 O at 1.21 Å
Volume 809.9 Å³ per formula unit, formation energy -1.133 eV/atom